## Crystal structures (computed, machine-learned potential, ±0.05 eV/atom)

Ba2TbWO6
Space group Fm-3m (No. 225), 40 atoms in the conventional cell
Cell: a = 8.402 Å
Ba ×8 at 0.7500 0.2500 0.2500; neighbours 12 O at 2.97 Å
Tb ×4 at 0.0000 0.5000 0.5000; neighbours 6 O at 2.24 Å
W ×4 at 0.0000 0.0000 0.5000; neighbours 6 O at 1.96 Å
O ×24 at 0.0000 0.0000 0.7338; neighbours 1 W at 1.96 Å, 1 Tb at 2.24 Å, 4 Ba at 2.97 Å
Volume 148.3 Å³ per formula unit, formation energy -3.122 eV/atom
Same arrangement of atoms: K2CuYBr6, Sr2CoTaO6, Na2BiNbO6, Sr2CeGeO6

LiNiPO4
Space group Pna2_1 (No. 33), 28 atoms in the conventional cell
Cell: a = 11.466 Å, b = 5.698 Å, c = 4.785 Å
Li ×4 at 0.0538 0.8017 0.0178; neighbours 4 O at 1.94–2.03 Å
Ni ×4 at 0.6641 0.9234 0.5190; neighbours 4 O at 1.94–1.97 Å
P ×4 at 0.0949 0.2761 0.0007; neighbours 4 O at 1.53 Å
O ×4 at 0.0293 0.7757 0.6076; neighbours 1 P at 1.54 Å, 1 Ni at 1.96 Å, 1 Li at 1.99 Å
O ×4 at 0.0925 0.2992 0.6819; neighbours 1 P at 1.53 Å, 1 Li at 1.94 Å, 1 Ni at 1.94 Å
O ×4 at 0.1687 0.0615 0.0834; neighbours 1 P at 1.54 Å, 1 Ni at 1.94 Å, 1 Li at 2.01 Å
O ×4 at 0.1435 0.5076 0.1189; neighbours 1 P at 1.54 Å, 1 Ni at 1.97 Å, 1 Li at 2.03 Å
Volume 78.2 Å³ per formula unit, formation energy -2.203 eV/atom

Sr2Pr2PtO6
Space group R-3 (No. 148), 33 atoms in the conventional cell
Cell: a = 5.931 Å, c = 17.686 Å
Sr ×6 at 0.0000 0.0000 0.1651; neighbours 6 O at 2.49–2.55 Å
Pr ×6 at 0.3333 0.6667 0.3089; neighbours 6 O at 2.32–2.51 Å
Pt ×3 at 0.6667 0.3333 0.3333; neighbours 6 O at 2.34 Å
O ×18 at 0.3471 0.3097 0.0726; neighbours 2 Pr at 2.32–2.51 Å, 1 Pt at 2.34 Å, 2 Sr at 2.49–2.55 Å
Volume 179.6 Å³ per formula unit, formation energy -2.664 eV/atom
Same arrangement of atoms: MgCo2Al2O6, MgNi2Fe2O6

Mg6YGa
Space group Amm2 (No. 38), 16 atoms in the conventional cell
Cell: a = 4.958 Å, b = 6.410 Å, c = 11.520 Å
Y ×2 at 0.5000 0.0000 0.6840; neighbours 2 Ga at 3.00 Å, 10 Mg at 3.20–3.39 Å
Mg ×4 at 0.5000 0.2511 0.9243; neighbours 8 Mg at 3.03–3.40 Å, 2 Ga at 3.14 Å, 2 Y at 3.20–3.39 Å
Mg ×2 at 0.5000 0.5000 0.6633; neighbours 10 Mg at 3.07–3.40 Å, 2 Y at 3.21 Å
Mg ×4 at 0.0000 0.7473 0.5756; neighbours 8 Mg at 3.03–3.35 Å, 2 Y at 3.21 Å, 1 Ga at 3.23 Å
Mg ×2 at 0.0000 0.5000 0.8208; neighbours 10 Mg at 3.07–3.35 Å, 2 Ga at 3.21 Å
Ga ×2 at 0.0000 0.0000 0.8312; neighbours 2 Y at 3.00 Å, 8 Mg at 3.14–3.23 Å
Volume 183.1 Å³ per formula unit, formation energy -0.072 eV/atom

MnRh2Zn
Space group Fm-3m (No. 225), 16 atoms in the conventional cell
Cell: a = 5.998 Å
Mn ×4 at 0.5000 0.5000 0.5000; neighbours 8 Rh at 2.60 Å, 6 Zn at 3.00 Å
Zn ×4 at 0.0000 0.0000 0.0000; neighbours 8 Rh at 2.60 Å, 6 Mn at 3.00 Å
Rh ×8 at 0.7500 0.2500 0.7500; neighbours 4 Zn at 2.60 Å, 4 Mn at 2.60 Å, 6 Rh at 3.00 Å
Volume 53.9 Å³ per formula unit, formation energy -0.396 eV/atom
Same arrangement of atoms: MgPd2Cd, Sm2RuAu, KNa2Bi, Li2IrIn

SrH6P2O9
Space group P-1 (No. 2), 36 atoms in the conventional cell
Cell: a = 6.587 Å, b = 7.302 Å, c = 8.540 Å, α = 101.92 °, β = 110.03 °, γ = 95.41 °
Sr ×2 at 0.4025 0.7474 0.3083; neighbours 8 O at 2.50–2.68 Å
P ×2 at 0.7603 0.8032 0.7607; neighbours 4 O at 1.47–1.61 Å
P ×2 at 0.1577 0.0925 0.8746; neighbours 4 O at 1.48–1.61 Å
H ×2 at 0.2735 0.4892 0.7591; neighbours 1 O at 0.97 Å
H ×2 at 0.2510 0.5312 0.5858; neighbours 1 O at 0.98 Å
H ×2 at 0.1636 0.6773 0.9278; neighbours 1 O at 0.97 Å
H ×2 at 0.1578 0.4718 0.9452; neighbours 1 O at 0.98 Å
H ×2 at 0.9764 0.2925 0.5415; neighbours 1 O at 0.98 Å
H ×2 at 0.2196 0.8578 0.6030; neighbours 1 O at 0.97 Å
O ×2 at 0.9800 0.1193 0.1743; neighbours 2 P at 1.61 Å
O ×2 at 0.2987 0.1133 0.0738; neighbours 2 P at 1.60 Å
O ×2 at 0.2637 0.4055 0.2762; neighbours 1 P at 1.47 Å, 1 Sr at 2.50 Å
O ×2 at 0.3594 0.1029 0.3734; neighbours 1 P at 1.49 Å, 2 Sr at 2.56–2.60 Å
O ×2 at 0.9941 0.7681 0.1389; neighbours 1 P at 1.49 Å, 1 Sr at 2.62 Å
O ×2 at 0.6929 0.9166 0.2212; neighbours 1 P at 1.48 Å, 1 Sr at 2.58 Å
O ×2 at 0.2604 0.4274 0.6426; neighbours 2 H at 0.97 Å, 1 Sr at 2.62 Å
O ×2 at 0.2587 0.5900 0.9684; neighbours 2 H at 0.97 Å, 1 Sr at 2.68 Å
O ×2 at 0.1833 0.7427 0.5105; neighbours 2 H at 0.97 Å, 1 Sr at 2.61 Å
Volume 185.7 Å³ per formula unit, formation energy -1.996 eV/atom